## Relaxed crystal structures (computed, machine-learned potential, ±0.05 eV/atom)

### Au4Sn9
Space group Cm (No. 8), 52 atoms in the conventional cell
Cell: a = 12.289 Å, b = 12.547 Å, c = 9.329 Å, β = 119.32 °
Sn ×2 at 0.4685 0.5000 0.8970; neighbours 2 Au at 2.76 Å, 5 Sn at 2.94–3.44 Å
Sn ×2 at 0.2244 0.5000 0.5959; neighbours 4 Au at 2.71–3.17 Å, 4 Sn at 2.94–3.35 Å
Sn ×4 at 0.6465 0.3771 0.2587; neighbours 3 Au at 2.80–2.96 Å, 3 Sn at 3.08–3.36 Å
Sn ×2 at 0.7518 0.5000 0.0106; neighbours 1 Au at 2.99 Å, 7 Sn at 3.07–3.36 Å
Sn ×4 at 0.8875 0.8631 0.3379; neighbours 4 Au at 2.74–2.84 Å, 4 Sn at 3.05–3.46 Å
Sn ×2 at 0.2077 0.5000 0.9433; neighbours 4 Au at 2.80–2.88 Å, 4 Sn at 3.35–3.44 Å
Sn ×4 at 0.9612 0.6301 0.3481; neighbours 2 Au at 2.85 Å, 6 Sn at 3.05–3.36 Å
Sn ×4 at 0.9870 0.6410 0.0256; neighbours 3 Au at 2.81–2.88 Å, 4 Sn at 3.07–3.33 Å
Sn ×4 at 0.9323 0.3001 0.6617; neighbours 3 Au at 2.75–3.10 Å, 6 Sn at 3.08–3.46 Å
Sn ×4 at 0.1716 0.8144 0.6506; neighbours 3 Au at 2.72–2.91 Å, 4 Sn at 2.99–3.33 Å
Sn ×4 at 0.1782 0.2361 0.9682; neighbours 1 Au at 2.74 Å, 6 Sn at 2.99–3.35 Å
Au ×2 at 0.1782 0.5000 0.2306; neighbours 6 Sn at 2.81–3.17 Å, 2 Au at 2.94 Å
Au ×4 at 0.8930 0.8437 0.0384; neighbours 6 Sn at 2.74–2.84 Å
Au ×2 at 0.8344 0.5000 0.7575; neighbours 2 Au at 2.87–2.93 Å, 7 Sn at 2.88–3.10 Å
Au ×2 at 0.5859 0.5000 0.4814; neighbours 6 Sn at 2.72–2.96 Å, 1 Au at 2.87 Å
Au ×2 at 0.0055 0.5000 0.6225; neighbours 6 Sn at 2.75–2.85 Å, 1 Au at 2.93 Å
Au ×4 at 0.2138 0.6858 0.4417; neighbours 6 Sn at 2.71–2.87 Å, 1 Au at 2.94 Å
Volume 313.5 Å³ per formula unit, formation energy -0.002 eV/atom

### AuSn
Space group P6_3/mmc (No. 194), 4 atoms in the conventional cell
Cell: a = 4.293 Å, c = 5.511 Å
Sn ×2 at 0.6667 0.3333 0.7500; neighbours 6 Au at 2.84 Å
Au ×2 at 0.0000 0.0000 0.5000; neighbours 2 Au at 2.76 Å, 6 Sn at 2.84 Å
Volume 44.0 Å³ per formula unit, formation energy -0.114 eV/atom

### Au3Sn
Space group P6_3/mmc (No. 194), 8 atoms in the conventional cell
Cell: a = 5.731 Å, c = 5.133 Å
Sn ×2 at 0.3333 0.6667 0.7500; neighbours 12 Au at 2.87–3.06 Å
Au ×6 at 0.1655 0.3311 0.2500; neighbours 8 Au at 2.85–3.05 Å, 4 Sn at 2.87–3.06 Å
Volume 73.0 Å³ per formula unit, formation energy -0.011 eV/atom

### SrAuSn
Space group Pnma (No. 62), 36 atoms in the conventional cell
Cell: a = 23.239 Å, b = 4.785 Å, c = 8.220 Å
Sr ×4 at 0.9981 0.2500 0.7110; neighbours 6 Au at 3.23–3.47 Å, 6 Sn at 3.31–3.49 Å, 6 Sr at 3.88–4.79 Å
Sr ×4 at 0.6663 0.7500 0.2922; neighbours 6 Sn at 3.30–3.37 Å, 6 Au at 3.40–3.55 Å, 6 Sr at 3.88–4.79 Å
Sr ×4 at 0.3336 0.7500 0.2914; neighbours 6 Au at 3.27–3.39 Å, 6 Sn at 3.43–3.53 Å, 6 Sr at 3.95–4.79 Å
Sn ×4 at 0.0651 0.7500 0.9138; neighbours 4 Au at 2.77–3.07 Å, 6 Sr at 3.31–3.51 Å
Sn ×4 at 0.8983 0.7500 0.5846; neighbours 3 Au at 2.78–2.83 Å, 1 Sn at 3.01 Å, 6 Sr at 3.30–3.49 Å
Sn ×4 at 0.2686 0.7500 0.9168; neighbours 3 Au at 2.77–2.80 Å, 1 Sn at 3.01 Å, 6 Sr at 3.31–3.53 Å
Au ×4 at 0.0929 0.7500 0.5864; neighbours 3 Sn at 2.77 Å, 6 Sr at 3.23–3.55 Å
Au ×4 at 0.2393 0.7500 0.5863; neighbours 3 Sn at 2.77–2.80 Å, 6 Sr at 3.27–3.54 Å
Au ×4 at 0.0671 0.2500 0.0853; neighbours 4 Sn at 2.78–3.07 Å, 6 Sr at 3.29–3.47 Å
Volume 76.2 Å³ per formula unit, formation energy -0.767 eV/atom

### Sr3Au8Sn3
Space group Pnnm (No. 58), 28 atoms in the conventional cell
Cell: a = 9.609 Å, b = 14.041 Å, c = 4.631 Å
Sr ×4 at 0.0051 0.8045 0.5000; neighbours 11 Au at 3.22–3.66 Å, 5 Sn at 3.29–3.59 Å, 3 Sr at 4.28–4.63 Å
Sr ×2 at 0.0000 0.5000 0.5000; neighbours 12 Au at 3.21–3.70 Å, 4 Sn at 3.69 Å, 4 Sr at 4.28–4.63 Å
Sn ×4 at 0.6563 0.8257 0.5000; neighbours 5 Au at 2.68–2.84 Å, 5 Sr at 3.29–3.69 Å
Sn ×2 at 0.0000 0.0000 0.0000; neighbours 8 Au at 2.76–3.01 Å, 4 Sr at 3.59 Å
Au ×4 at 0.1995 0.9978 0.5000; neighbours 5 Au at 2.80–2.96 Å, 3 Sn at 2.84–3.01 Å, 4 Sr at 3.29–3.70 Å
Au ×4 at 0.2794 0.6257 0.5000; neighbours 3 Sn at 2.69–2.76 Å, 3 Au at 2.94–3.16 Å, 4 Sr at 3.21–3.64 Å
Au ×4 at 0.2814 0.3672 0.5000; neighbours 2 Sn at 2.77–2.81 Å, 4 Au at 2.80–2.96 Å, 4 Sr at 3.22–3.66 Å
Au ×4 at 0.3786 0.8405 0.5000; neighbours 1 Sn at 2.68 Å, 4 Au at 2.80–3.16 Å, 5 Sr at 3.32–3.62 Å
Volume 312.4 Å³ per formula unit, formation energy -0.526 eV/atom

### Sr4Au7Sn9
Space group C2 (No. 5), 40 atoms in the conventional cell
Cell: a = 6.570 Å, b = 6.590 Å, c = 22.799 Å, β = 92.05 °
Sr ×4 at 0.2800 0.2473 0.8674; neighbours 6 Au at 3.44–4.08 Å, 10 Sn at 3.49–4.08 Å, 4 Sr at 4.65 Å
Sr ×4 at 0.7501 0.7507 0.3822; neighbours 8 Au at 3.43–3.68 Å, 9 Sn at 3.46–4.11 Å, 4 Sr at 4.65 Å
Sn ×4 at 0.6981 0.7413 0.0711; neighbours 3 Au at 2.64–2.96 Å, 2 Sn at 2.83–2.93 Å, 4 Sr at 3.49–3.66 Å
Sn ×4 at 0.7323 0.7516 0.5621; neighbours 5 Au at 2.65–2.74 Å, 5 Sr at 3.46–4.11 Å
Sn ×4 at 0.5119 0.9984 0.7448; neighbours 4 Au at 2.76–2.81 Å, 4 Sn at 3.25–3.34 Å, 4 Sr at 3.62–3.73 Å
Sn ×4 at 0.0073 0.0055 0.7450; neighbours 4 Au at 2.77–2.81 Å, 4 Sn at 3.25–3.34 Å, 4 Sr at 3.63–3.75 Å
Sn ×2 at 0.5000 0.0387 0.0000; neighbours 3 Au at 2.74–3.33 Å, 4 Sn at 2.83–2.93 Å, 4 Sr at 3.58–4.08 Å
Au ×4 at 0.7379 0.7557 0.1868; neighbours 5 Sn at 2.64–2.81 Å, 4 Sr at 3.44–3.58 Å
Au ×4 at 0.2572 0.2488 0.6784; neighbours 5 Sn at 2.65–2.79 Å, 4 Sr at 3.56–3.58 Å
Au ×2 at 0.5000 0.0255 0.5000; neighbours 4 Sn at 2.73 Å, 3 Au at 2.97–3.30 Å, 4 Sr at 3.43–3.68 Å
Au ×2 at 0.5000 0.4552 0.0000; neighbours 7 Sn at 2.74–3.33 Å, 4 Sr at 3.58–4.08 Å
Au ×2 at 0.5000 0.4759 0.5000; neighbours 4 Sn at 2.73 Å, 3 Au at 2.97–3.30 Å, 4 Sr at 3.43–3.67 Å
Volume 493.3 Å³ per formula unit, formation energy -0.528 eV/atom